Relaxed crystal structures (computed, ±0.03 eV/atom)

Pr4RuI5
Space group C2/m (No. 12), 20 atoms in the conventional cell
Cell: a = 19.057 Å, b = 4.232 Å, c = 9.095 Å, β = 104.13 °
Pr ×4 at 0.8585 0.5000 0.4262
Pr ×4 at 0.5008 0.5000 0.7169
Ru ×2 at 0.5000 0.0000 0.5000
I ×2 at 0.0000 0.5000 0.0000
I ×4 at 0.6738 0.5000 0.3255
I ×4 at 0.8277 0.0000 0.1524
Volume 355.7 Å³ per formula unit, formation energy -1.258 eV/atom

Pr3Si2S8I
Space group C2/c (No. 15), 56 atoms in the conventional cell
Cell: a = 15.766 Å, b = 7.780 Å, c = 10.774 Å, β = 97.76 °
Pr ×8 at 0.1979 0.1214 0.1813
Pr ×4 at 0.5000 0.0973 0.2500
Si ×8 at 0.3403 0.0361 0.4706
S ×8 at 0.2828 0.4296 0.0853
S ×8 at 0.4329 0.1554 0.9564
S ×8 at 0.3503 0.9001 0.1618
S ×8 at 0.1453 0.2543 0.6475
I ×4 at 0.5000 0.4853 0.7500
Volume 327.3 Å³ per formula unit, formation energy -1.720 eV/atom

PtI4
Space group Pbca (No. 61), 40 atoms in the conventional cell
Cell: a = 6.829 Å, b = 12.760 Å, c = 15.520 Å
Pt ×8 at 0.0934 0.6577 0.6894
I ×8 at 0.7250 0.4598 0.1853
I ×8 at 0.2510 0.4637 0.0694
I ×8 at 0.0848 0.2744 0.6900
I ×8 at 0.5629 0.2204 0.0691
Volume 169.0 Å³ per formula unit, formation energy -0.127 eV/atom


Relaxed crystal structures (±3 kJ/mol per atom)

Pt3I8
Space group P4_12_12 (No. 92), 44 atoms in the conventional cell
Cell: a = 11.630 Å, c = 10.617 Å
Pt ×8 at 0.6296 0.1238 0.5055
Pt ×4 at 0.6240 0.6240 0.5000
I ×8 at 0.6280 0.8557 0.5001
I ×8 at 0.6251 0.3934 0.4779
I ×8 at 0.8754 0.5963 0.9886
I ×8 at 0.8839 0.1459 0.9969
Volume 359.0 Å³ per formula unit, formation energy -140 kJ/mol

---

Rb2PtI6
Space group Fm-3m (No. 225), 36 atoms in the conventional cell
Cell: a = 11.096 Å
Rb ×8 at 0.2500 0.2500 0.7500
Pt ×4 at 0.0000 0.0000 0.0000
I ×24 at 0.0000 0.2402 0.0000
Volume 341.5 Å³ per formula unit, formation energy -773 kJ/mol

---

PtTa4Te16I8
Space group P-1 (No. 2), 29 atoms in the conventional cell
Cell: a = 6.653 Å, b = 9.904 Å, c = 14.996 Å, α = 104.43 °, β = 94.42 °, γ = 93.93 °
Ta ×2 at 0.4751 0.2949 0.2074
Ta ×2 at 0.9717 0.2957 0.2115
Te ×2 at 0.2561 0.5348 0.2608
Te ×2 at 0.6741 0.0678 0.0916
Te ×2 at 0.2594 0.3463 0.3678
Te ×2 at 0.7260 0.4561 0.1186
Te ×2 at 0.7246 0.1276 0.2934
Te ×2 at 0.1801 0.2607 0.0501
Te ×2 at 0.1925 0.0529 0.1822
Te ×2 at 0.2373 0.5222 0.6537
Pt ×1 at 0.0000 0.0000 0.0000
I ×2 at 0.3164 0.6827 0.0688
I ×2 at 0.2371 0.2575 0.6923
I ×2 at 0.7569 0.9989 0.6335
I ×2 at 0.2313 0.7372 0.5076
Volume 950.1 Å³ per formula unit, formation energy -726 kJ/mol

---

Tb7PtI12
Space group R-3 (No. 148), 60 atoms in the conventional cell
Cell: a = 15.432 Å, c = 10.496 Å
Tb ×18 at 0.7122 0.2169 0.1841
Tb ×3 at 0.6667 0.3333 0.8333
Pt ×3 at 0.6667 0.3333 0.3333
I ×18 at 0.9203 0.6843 0.0039
I ×18 at 0.5328 0.1471 0.9927
Volume 721.5 Å³ per formula unit, formation energy -2835 kJ/mol